Relaxed crystal structures (calculated, ±0.05 eV per atom)

K3P3O10
Space group P1 (No. 1), 64 atoms in the conventional cell
Cell: a = 7.240 Å, b = 7.959 Å, c = 19.417 Å, α = 92.99 °, β = 91.78 °, γ = 108.57 °
K: neighbours 8 to 10 O at 2.56–3.55 Å
P: neighbours 2 to 3 O at 1.47–1.76 Å, 1 to 2 P at 2.19–2.41 Å
O: neighbours 0 to 2 P at 1.47–1.76 Å, 1 to 4 K at 2.56–3.55 Å, 0 to 2 O at 1.21–1.36 Å
Volume 264.5 Å³ per formula unit, formation energy -24.65 eV per formula unit

Tm5In4
Space group P6_3/mcm (No. 193), 18 atoms in the conventional cell
Cell: a = 9.093 Å, c = 6.491 Å
Tm ×4 at 0.3333 0.6667 0.0000; neighbours 8 Tm at 3.25–3.63 Å, 6 In at 3.30 Å
Tm ×6 at 0.2907 0.0000 0.2500; neighbours 7 In at 3.07–3.33 Å, 10 Tm at 3.63–4.58 Å
In ×2 at 0.0000 0.0000 0.0000; neighbours 6 Tm at 3.10 Å, 2 In at 3.25 Å
In ×6 at 0.6282 0.0000 0.2500; neighbours 9 Tm at 3.07–3.33 Å
Volume 232.4 Å³ per formula unit, formation energy -4.83 eV per formula unit


Relaxed crystal structures (±0.05 eV/atom)

### CH5As2O6
Space group Aea2 (No. 41), 56 atoms in the conventional cell
Cell: a = 6.895 Å, b = 12.793 Å, c = 6.988 Å
As ×8; neighbours 3 O at 1.64–1.71 Å, 1 C at 1.88 Å
H ×8; neighbours 1 O at 0.99 Å
H ×8; neighbours 1 O at 1.00 Å
H ×4; neighbours 1 C at 1.08 Å
C ×4; neighbours 1 H at 1.08 Å, 2 As at 1.88 Å
O ×8; neighbours 1 As at 1.64 Å
O ×8; neighbours 1 H at 1.00 Å, 1 As at 1.71 Å
O ×8; neighbours 1 H at 0.99 Å, 1 As at 1.71 Å
Volume 154.1 Å³ per formula unit, formation energy -0.847 eV/atom

---

### Hf3AlGe5
Space group Amm2 (No. 38), 36 atoms in the conventional cell
Cell: a = 3.757 Å, b = 3.785 Å, c = 44.234 Å
Hf ×2; neighbours 10 Ge at 2.76–3.19 Å, 6 Hf at 3.56–3.79 Å
Hf ×2; neighbours 8 Ge at 2.72–3.08 Å, 2 Al at 2.89 Å, 6 Hf at 3.50–3.79 Å
Hf ×2; neighbours 8 Ge at 2.71–3.00 Å, 2 Al at 2.90 Å, 6 Hf at 3.56–3.79 Å
Hf ×2; neighbours 10 Ge at 2.75–3.17 Å, 6 Hf at 3.56–3.79 Å
Hf ×2; neighbours 8 Ge at 2.71–2.99 Å, 2 Al at 2.91 Å, 6 Hf at 3.56–3.79 Å
Hf ×2; neighbours 8 Ge at 2.72–3.07 Å, 2 Al at 2.90 Å, 6 Hf at 3.50–3.79 Å
Al ×2; neighbours 4 Ge at 2.67 Å, 4 Hf at 2.89–2.91 Å
Al ×2; neighbours 4 Ge at 2.67 Å, 4 Hf at 2.90 Å
Ge ×2; neighbours 4 Ge at 2.67 Å, 4 Hf at 2.85 Å
Ge ×2; neighbours 4 Al at 2.67 Å, 4 Hf at 2.90 Å
Ge ×2; neighbours 4 Al at 2.67 Å, 4 Hf at 2.88–2.92 Å
Ge ×2; neighbours 4 Ge at 2.67 Å, 4 Hf at 2.85 Å
Ge ×2; neighbours 2 Ge at 2.64 Å, 6 Hf at 2.75–3.00 Å
Ge ×2; neighbours 2 Ge at 2.64 Å, 6 Hf at 2.71–3.19 Å
Ge ×2; neighbours 2 Ge at 2.66 Å, 6 Hf at 2.72–3.08 Å
Ge ×2; neighbours 2 Ge at 2.64 Å, 6 Hf at 2.76–2.99 Å
Ge ×2; neighbours 2 Ge at 2.66 Å, 6 Hf at 2.72–3.07 Å
Ge ×2; neighbours 2 Ge at 2.64 Å, 6 Hf at 2.71–3.17 Å
Volume 157.2 Å³ per formula unit, formation energy -0.574 eV/atom

---

### VCo2Ge
Space group Fm-3m (No. 225), 16 atoms in the conventional cell
Cell: a = 5.755 Å
V ×4; neighbours 8 Co at 2.49 Å, 6 Ge at 2.88 Å
Co ×8; neighbours 4 Ge at 2.49 Å, 4 V at 2.49 Å, 6 Co at 2.88 Å
Ge ×4; neighbours 8 Co at 2.49 Å, 6 V at 2.88 Å
Volume 47.6 Å³ per formula unit, formation energy -0.250 eV/atom

---

### NaBeO2
Space group C2/c (No. 15), 32 atoms in the conventional cell
Cell: a = 5.766 Å, b = 13.812 Å, c = 4.309 Å, β = 119.66 °
Na ×4; neighbours 6 O at 2.39–2.54 Å
Na ×4; neighbours 8 O at 2.21–2.67 Å
Be ×4; neighbours 4 O at 1.61–1.69 Å
Be ×4; neighbours 4 O at 1.61–1.68 Å
O ×8; neighbours 1 O at 1.50 Å, 1 Be at 1.61 Å, 4 Na at 2.21–2.67 Å
O ×8; neighbours 3 Be at 1.61–1.69 Å, 3 Na at 2.39–2.54 Å
Volume 37.3 Å³ per formula unit, formation energy -2.147 eV/atom